## Relaxed crystal structures (computed, ±0.03 eV/atom)

CrFe2Se4
Space group C2/m (No. 12), 14 atoms in the conventional cell
Cell: a = 12.818 Å, b = 3.551 Å, c = 6.236 Å, β = 116.11 °
Cr ×2 at 0.0000 0.0000 0.5000
Fe ×4 at 0.2602 0.0000 0.8112
Se ×4 at 0.1361 0.5000 0.4783
Se ×4 at 0.3926 0.5000 0.0532
Volume 127.4 Å³ per formula unit, formation energy -0.443 eV/atom

MnOF
Space group P2_1/c (No. 14), 24 atoms in the conventional cell
Cell: a = 4.529 Å, b = 6.129 Å, c = 9.168 Å, β = 90.18 °
Mn ×2 at 0.0000 0.0000 0.5000
Mn ×2 at 0.0000 0.5000 0.5000
Mn ×4 at 0.5288 0.7492 0.2635
O ×4 at 0.1829 0.2469 0.0842
O ×4 at 0.3089 0.9990 0.3393
F ×4 at 0.2343 0.7536 0.1077
F ×4 at 0.2783 0.5007 0.3511
Volume 31.8 Å³ per formula unit, formation energy -2.318 eV/atom

## Relaxed crystal structure (±3 kJ/mol per atom)

### Er2Si2O7
Space group P2_1/c (No. 14), 22 atoms in the conventional cell
Cell: a = 4.672 Å, b = 10.774 Å, c = 5.546 Å, β = 96.02 °
Er ×4 at 0.1104 0.1507 0.9061; neighbours 6 O at 2.23–2.30 Å
Si ×4 at 0.6396 0.1122 0.3551; neighbours 4 O at 1.62–1.63 Å
O ×4 at 0.3804 0.2025 0.2464; neighbours 1 Si at 1.62 Å, 2 Er at 2.23–2.26 Å
O ×4 at 0.8772 0.1831 0.5394; neighbours 1 Si at 1.62 Å, 2 Er at 2.23–2.26 Å
O ×2 at 0.5000 0.5000 0.0000; neighbours 2 Si at 1.63 Å
O ×4 at 0.7947 0.4489 0.6324; neighbours 1 Si at 1.63 Å, 2 Er at 2.23–2.30 Å
Volume 138.8 Å³ per formula unit, formation energy -3850 kJ/mol